# Relaxed crystal structures (calculated, ±1.2 kcal/mol per atom)

K2ThF6
Space group C2/c (No. 15), 36 atoms in the conventional cell
Cell: a = 7.274 Å, b = 12.533 Å, c = 7.146 Å, β = 107.91 °
K ×4 at 0.0000 0.9123 0.7500; neighbours 8 F at 2.65–2.83 Å
K ×4 at 0.0000 0.2382 0.7500; neighbours 8 F at 2.64–2.74 Å
Th ×4 at 0.0000 0.5836 0.7500; neighbours 8 F at 2.25–2.43 Å
F ×8 at 0.6756 0.5720 0.6328; neighbours 1 Th at 2.25 Å, 3 K at 2.65–2.71 Å
F ×8 at 0.1122 0.7281 0.6331; neighbours 1 Th at 2.25 Å, 3 K at 2.64–2.69 Å
F ×8 at 0.0923 0.5737 0.1060; neighbours 2 Th at 2.41 Å, 2 K at 2.74–2.83 Å
Volume 155.0 Å³ per formula unit, formation energy -798 kcal/mol

Sr4Al6WO16
Space group I-43m (No. 217), 54 atoms in the conventional cell
Cell: a = 9.496 Å
Sr ×8 at 0.2459 0.7541 0.2459; neighbours 7 O at 2.41–2.69 Å
Al ×12 at 0.0000 0.5000 0.2500; neighbours 4 O at 1.74 Å
W ×2 at 0.0000 0.0000 0.0000; neighbours 4 O at 1.77 Å
O ×24 at 0.0038 0.6588 0.6588; neighbours 2 Al at 1.74 Å, 2 Sr at 2.65–2.69 Å
O ×8 at 0.8923 0.8923 0.1077; neighbours 1 W at 1.77 Å, 1 Sr at 2.41 Å
Volume 428.1 Å³ per formula unit, formation energy -2061 kcal/mol

Ce2Sb2Se5
Space group Pmc2_1 (No. 26), 36 atoms in the conventional cell
Cell: a = 4.172 Å, b = 11.757 Å, c = 20.089 Å
Ce ×2 at 0.0000 0.1331 0.7195; neighbours 7 Se at 2.99–3.25 Å
Ce ×2 at 0.5000 0.4360 0.2840; neighbours 8 Se at 2.97–3.37 Å
Ce ×2 at 0.0000 0.7740 0.6176; neighbours 7 Se at 2.94–3.11 Å
Ce ×2 at 0.5000 0.7480 0.3984; neighbours 7 Se at 2.96–3.07 Å
Sb ×2 at 0.0000 0.8864 0.8689; neighbours 5 Se at 2.59–3.00 Å
Sb ×2 at 0.5000 0.5549 0.0741; neighbours 1 Se at 2.59 Å
Sb ×2 at 0.0000 0.6022 0.9795; neighbours 4 Se at 2.75–3.08 Å
Sb ×2 at 0.5000 0.9361 0.0236; neighbours 3 Se at 2.68–2.77 Å
Se ×2 at 0.0000 0.7541 0.7660; neighbours 1 Sb at 2.59 Å, 3 Ce at 2.99–3.08 Å
Se ×2 at 0.5000 0.6928 0.2499; neighbours 4 Ce at 2.99–3.09 Å
Se ×2 at 0.0000 0.5601 0.3809; neighbours 1 Sb at 2.75 Å, 4 Ce at 3.06–3.21 Å
Se ×2 at 0.5000 0.9650 0.6437; neighbours 1 Sb at 2.68 Å, 4 Ce at 3.11–3.25 Å
Se ×2 at 0.0000 0.5458 0.6792; neighbours 3 Ce at 2.95–2.97 Å
Se ×2 at 0.5000 0.9551 0.3146; neighbours 3 Ce at 2.96–3.01 Å, 2 Sb at 3.00 Å
Se ×2 at 0.0000 0.1184 0.9787; neighbours 3 Ce at 3.06 Å
Se ×2 at 0.5000 0.3424 0.0401; neighbours 1 Sb at 2.59 Å, 3 Ce at 2.94–3.04 Å
Se ×2 at 0.0000 0.1959 0.5716; neighbours 3 Sb at 2.77–3.01 Å, 1 Ce at 3.06 Å
Se ×2 at 0.5000 0.2466 0.4098; neighbours 4 Sb at 2.73–3.08 Å, 1 Ce at 3.37 Å
Volume 246.3 Å³ per formula unit, formation energy -261 kcal/mol

YbAg2Sn
Space group Fm-3m (No. 225), 16 atoms in the conventional cell
Cell: a = 6.924 Å
Yb ×4 at 0.0000 0.0000 0.5000; neighbours 8 Ag at 3.00 Å, 6 Sn at 3.46 Å
Ag ×8 at 0.7500 0.2500 0.2500; neighbours 4 Sn at 3.00 Å, 4 Yb at 3.00 Å, 6 Ag at 3.46 Å
Sn ×4 at 0.0000 0.0000 0.0000; neighbours 8 Ag at 3.00 Å, 6 Yb at 3.46 Å
Volume 83.0 Å³ per formula unit, formation energy -35 kcal/mol

---

# Relaxed crystal structure (±0.03 eV/atom)

### Na3Ba4Nd3P6O24F2
Space group P1 (No. 1), 84 atoms in the conventional cell
Cell: a = 9.659 Å, b = 9.706 Å, c = 14.323 Å, α = 89.91 °, β = 89.53 °, γ = 60.37 °
Ba: neighbours 8 to 9 O at 2.53–3.59 Å, 1 to 2 F at 2.70–3.45 Å
Na: neighbours 6 O at 2.29–3.01 Å
Nd: neighbours 6 to 9 O at 2.34–2.73 Å, 0 to 2 F at 2.40–2.49 Å
P: neighbours 4 O at 1.52–1.57 Å
O: neighbours 1 P at 1.52–1.57 Å, 0 to 2 Na at 2.29–3.01 Å, 0 to 3 Ba at 2.53–3.59 Å, 0 to 2 Nd at 2.34–2.73 Å
F: neighbours 1 Nd at 2.40–2.49 Å, 3 to 4 Ba at 2.70–3.45 Å
Volume 583.6 Å³ per formula unit, formation energy -3.239 eV/atom